Relaxed crystal structure (computed, machine-learned potential, ±1.2 kcal/mol per atom)

### CaHfRh2
Space group P4/mmm (No. 123), 4 atoms in the conventional cell
Cell: a = 4.669 Å, c = 3.249 Å
Ca ×1 at 0.5000 0.5000 0.5000
Hf ×1 at 0.0000 0.0000 0.5000
Rh ×2 at 0.0000 0.5000 0.0000
Volume 70.8 Å³ per formula unit, formation energy -51 kcal/mol
Same arrangement of atoms: Ta2MnTc, MgSc2Ir, TaMoW2, TaVTc2